Crystal structures (computed, from a machine-learned potential, ±5 kJ/mol per atom)

Zr2FeOs
Space group Fm-3m (No. 225), 16 atoms in the conventional cell
Cell: a = 6.447 Å
Zr ×8 at 0.7500 0.7500 0.2500; neighbours 4 Os at 2.79 Å, 4 Fe at 2.79 Å, 6 Zr at 3.22 Å
Fe ×4 at 0.0000 0.5000 0.5000; neighbours 8 Zr at 2.79 Å, 6 Os at 3.22 Å
Os ×4 at 0.0000 0.0000 0.5000; neighbours 8 Zr at 2.79 Å, 6 Fe at 3.22 Å
Volume 67.0 Å³ per formula unit, formation energy -146 kJ/mol

Fe2P
Space group Imm2 (No. 44), 36 atoms in the conventional cell
Cell: a = 6.594 Å, b = 10.116 Å, c = 5.989 Å
Fe ×8 at 0.2229 0.8710 0.6404; neighbours 4 P at 2.22–2.34 Å, 9 Fe at 2.53–2.94 Å
Fe ×4 at 0.2227 0.5000 0.7498; neighbours 4 P at 2.21–2.23 Å, 9 Fe at 2.61–2.94 Å
Fe ×4 at 0.5000 0.7040 0.7838; neighbours 5 P at 2.31–2.44 Å, 12 Fe at 2.63–3.48 Å
Fe ×4 at 0.0000 0.7073 0.8444; neighbours 5 P at 2.38–2.57 Å, 12 Fe at 2.53–3.48 Å
Fe ×2 at 0.5000 0.5000 0.4306; neighbours 5 P at 2.47–2.83 Å, 12 Fe at 2.62–3.31 Å
Fe ×2 at 0.0000 0.5000 0.3902; neighbours 5 P at 2.15–2.39 Å, 12 Fe at 2.61–3.43 Å
P ×8 at 0.2657 0.8346 0.0095; neighbours 9 Fe at 2.21–2.57 Å
P ×2 at 0.5000 0.5000 0.9587; neighbours 9 Fe at 2.22–2.83 Å
P ×2 at 0.0000 0.5000 0.0307; neighbours 9 Fe at 2.15–2.38 Å
Volume 33.3 Å³ per formula unit, formation energy -116 kJ/mol

FeP4
Space group C2/c (No. 15), 40 atoms in the conventional cell
Cell: a = 5.038 Å, b = 10.365 Å, c = 11.032 Å, β = 91.19 °
Fe ×4 at 0.5000 0.4237 0.7500; neighbours 6 P at 2.18–2.26 Å, 2 Fe at 3.51 Å
Fe ×4 at 0.7500 0.2500 0.0000; neighbours 6 P at 2.20–2.32 Å, 2 Fe at 3.51 Å
P ×8 at 0.0606 0.3972 0.0240; neighbours 3 P at 2.19–2.28 Å, 1 Fe at 2.20 Å
P ×8 at 0.0400 0.0927 0.0495; neighbours 2 P at 2.19–2.24 Å, 2 Fe at 2.23–2.25 Å
P ×8 at 0.2007 0.4280 0.2158; neighbours 3 P at 2.17–2.24 Å, 1 Fe at 2.18 Å
P ×8 at 0.2006 0.2669 0.7079; neighbours 2 P at 2.24 Å, 2 Fe at 2.26–2.32 Å
Volume 72.0 Å³ per formula unit, formation energy -188 kJ/mol

---

### Fe2P
Space group P-62m (No. 189), 9 atoms in the conventional cell
Cell: a = 5.822 Å, c = 3.419 Å
Fe ×3 at 0.5920 0.0000 0.0000; neighbours 5 P at 2.37–2.46 Å, 12 Fe at 2.59–3.42 Å
Fe ×3 at 0.0000 0.2572 0.5000; neighbours 4 P at 2.20–2.27 Å, 10 Fe at 2.59–3.42 Å
P ×2 at 0.6667 0.3333 0.5000; neighbours 9 Fe at 2.20–2.46 Å
P ×1 at 0.0000 0.0000 0.0000; neighbours 9 Fe at 2.27–2.37 Å
Volume 33.4 Å³ per formula unit, formation energy -117 kJ/mol

### FeP
Space group Pnma (No. 62), 8 atoms in the conventional cell
Cell: a = 5.155 Å, b = 3.063 Å, c = 5.758 Å
Fe ×4 at 0.5008 0.2500 0.7009; neighbours 6 P at 2.23–2.34 Å, 6 Fe at 2.64–3.06 Å
P ×4 at 0.6902 0.2500 0.0677; neighbours 6 Fe at 2.23–2.34 Å
Volume 22.7 Å³ per formula unit, formation energy -103 kJ/mol

### ScFe4P2
Space group P4_2/mnm (No. 136), 14 atoms in the conventional cell
Cell: a = 6.879 Å, c = 3.624 Å
Sc ×2 at 0.5000 0.5000 0.5000; neighbours 6 P at 2.75–2.79 Å, 12 Fe at 3.02–3.06 Å, 2 Sc at 3.62 Å
Fe ×8 at 0.8401 0.5856 0.0000; neighbours 3 P at 2.25–2.30 Å, 6 Fe at 2.48–2.53 Å, 3 Sc at 3.02–3.06 Å
P ×4 at 0.2825 0.7175 0.0000; neighbours 6 Fe at 2.25–2.30 Å, 3 Sc at 2.75–2.79 Å
Volume 85.7 Å³ per formula unit, formation energy -445 kJ/mol
Same arrangement of atoms: LuNi4As2, YNi4As2, HoNi4As2, TbNi4As2